Crystal structures (computed, ±0.7 kcal/mol per atom)

### MgMn2O4
Space group C2/m (No. 12), 14 atoms in the conventional cell
Cell: a = 9.869 Å, b = 2.836 Å, c = 5.407 Å, β = 102.52 °
Mg ×2; neighbours 6 O at 2.07–2.09 Å
Mn ×4; neighbours 6 O at 1.91–2.40 Å
O ×4; neighbours 3 Mn at 1.95–2.40 Å, 2 Mg at 2.09 Å
O ×4; neighbours 3 Mn at 1.91–2.17 Å, 1 Mg at 2.07 Å
Volume 73.9 Å³ per formula unit, formation energy -372 kcal/mol

---

### MgMnO2
Space group R-3m (No. 166), 12 atoms in the conventional cell
Cell: a = 3.040 Å, c = 15.017 Å
Mg ×3; neighbours 6 O at 2.11 Å
Mn ×3; neighbours 6 O at 2.20 Å
O ×6; neighbours 3 Mg at 2.11 Å, 3 Mn at 2.20 Å
Volume 40.1 Å³ per formula unit, formation energy -237 kcal/mol
Same arrangement of atoms: LiGdSe2, LaUS2, YbPrO2, DyUN2

---

### Mg2Mn2O5
Space group Ima2 (No. 46), 36 atoms in the conventional cell
Cell: a = 14.025 Å, b = 5.126 Å, c = 5.192 Å
Mg ×8; neighbours 5 O at 1.95–2.23 Å
Mn ×4; neighbours 6 O at 1.88–1.97 Å
Mn ×4; neighbours 4 O at 2.04–2.05 Å
O ×8; neighbours 2 Mn at 1.88–1.97 Å, 2 Mg at 2.03–2.23 Å
O ×8; neighbours 2 Mn at 1.89–2.04 Å, 2 Mg at 1.97–2.13 Å
O ×4; neighbours 2 Mg at 1.95 Å, 2 Mn at 2.05 Å
Volume 93.3 Å³ per formula unit, formation energy -493 kcal/mol

* * *

Crystal structures (±3 kJ/mol per atom)

MgMn4O8
Space group Pc (No. 7), 26 atoms in the conventional cell
Cell: a = 5.912 Å, b = 5.914 Å, c = 9.977 Å, β = 126.05 °
Mg ×2 at 0.1368 0.7459 0.8748; neighbours 4 O at 1.96 Å
Mn ×2 at 0.5039 0.9875 0.2475; neighbours 6 O at 1.93–2.18 Å
Mn ×2 at 0.5025 0.5061 0.7576; neighbours 6 O at 1.84–1.96 Å, 1 Mn at 2.79 Å
Mn ×2 at 0.9959 0.7457 0.4971; neighbours 6 O at 1.91–2.18 Å
Mn ×2 at 0.5020 0.7351 0.4973; neighbours 6 O at 1.86–1.97 Å, 1 Mn at 2.79 Å
O ×2 at 0.7193 0.7313 0.2629; neighbours 3 Mn at 1.88–1.93 Å
O ×2 at 0.2828 0.7095 0.2674; neighbours 3 Mn at 1.86–2.18 Å
O ×2 at 0.7289 0.9460 0.4855; neighbours 3 Mn at 1.89–1.94 Å
O ×2 at 0.7043 0.4954 0.9846; neighbours 3 Mn at 1.84–2.18 Å
O ×2 at 0.7247 0.7301 0.7383; neighbours 3 Mn at 1.95–2.15 Å, 1 Mg at 1.97 Å
O ×2 at 0.2724 0.7608 0.7365; neighbours 3 Mn at 1.95–1.98 Å, 1 Mg at 1.96 Å
O ×2 at 0.2889 0.9786 0.5102; neighbours 3 Mn at 1.93–2.16 Å, 1 Mg at 1.96 Å
O ×2 at 0.2629 0.4724 0.0148; neighbours 3 Mn at 1.96 Å, 1 Mg at 1.97 Å
Volume 141.0 Å³ per formula unit, formation energy -2613 kJ/mol

MgMn2O4
Space group Cm (No. 8), 14 atoms in the conventional cell
Cell: a = 5.617 Å, b = 2.825 Å, c = 9.422 Å, β = 100.90 °
Mg ×2 at 0.8607 0.0000 0.7456; neighbours 6 O at 2.06–2.17 Å
Mn ×2 at 0.5108 0.0000 0.4706; neighbours 6 O at 1.86–2.69 Å
Mn ×2 at 0.0662 0.0000 0.0303; neighbours 5 O at 1.86–2.05 Å
O ×2 at 0.4281 0.0000 0.1151; neighbours 3 Mn at 1.86–2.04 Å
O ×2 at 0.3202 0.5000 0.3870; neighbours 3 Mn at 1.86–2.04 Å
O ×2 at 0.6491 0.5000 0.6212; neighbours 3 Mn at 2.05–2.69 Å, 3 Mg at 2.06–2.17 Å
O ×2 at 0.5823 0.0000 0.8742; neighbours 2 Mn at 2.05 Å, 3 Mg at 2.11–2.15 Å
Volume 73.4 Å³ per formula unit, formation energy -1470 kJ/mol

MgMn4O8
Space group P-1 (No. 2), 13 atoms in the conventional cell
Cell: a = 5.017 Å, b = 5.202 Å, c = 5.783 Å, α = 90.35 °, β = 93.41 °, γ = 109.39 °
Mg ×1 at 0.5000 0.5000 0.0000; neighbours 6 O at 2.05–2.10 Å
Mn ×1 at 0.5000 0.5000 0.5000; neighbours 6 O at 1.89–2.27 Å
Mn ×2 at 0.5045 0.9959 0.7599; neighbours 6 O at 1.85–1.98 Å, 1 Mn at 2.78 Å
Mn ×1 at 0.0000 0.0000 0.5000; neighbours 6 O at 1.92–2.23 Å
O ×2 at 0.2998 0.2550 0.2565; neighbours 3 Mn at 1.88–2.23 Å, 1 Mg at 2.05 Å
O ×2 at 0.2624 0.8031 0.4884; neighbours 4 Mn at 1.92–2.27 Å
O ×2 at 0.2907 0.2432 0.7173; neighbours 3 Mn at 1.93–1.96 Å, 1 Mg at 2.10 Å
O ×2 at 0.7038 0.2099 0.0107; neighbours 2 Mn at 1.85 Å, 1 Mg at 2.08 Å
Volume 142.1 Å³ per formula unit, formation energy -2608 kJ/mol